Crystal structures (computed, machine-learned potential, ±0.03 eV/atom)

CoN5BrO4
Space group P2_1/c (No. 14), 44 atoms in the conventional cell
Cell: a = 5.909 Å, b = 9.613 Å, c = 13.164 Å, β = 98.85 °
Co ×4 at 0.4689 0.0186 0.8417; neighbours 3 N at 1.59–1.96 Å, 1 Br at 2.31 Å
Br ×4 at 0.1011 0.0330 0.8795; neighbours 1 Co at 2.31 Å
N ×4 at 0.8009 0.1805 0.5060; neighbours 1 O at 1.11 Å
N ×4 at 0.4097 0.9972 0.6921; neighbours 2 O at 1.22–1.23 Å, 1 Co at 1.96 Å
N ×4 at 0.5659 0.8727 0.8858; neighbours 1 Co at 1.59 Å
N ×4 at 0.9961 0.7664 0.8003; neighbours 1 O at 1.12 Å
N ×4 at 0.5911 0.1648 0.8703; neighbours 1 Co at 1.60 Å
O ×4 at 0.8289 0.2200 0.6913; neighbours 1 N at 1.12 Å
O ×4 at 0.9848 0.2080 0.5163; neighbours 1 N at 1.11 Å
O ×4 at 0.2116 0.0044 0.6464; neighbours 1 N at 1.23 Å
O ×4 at 0.5748 0.9773 0.6489; neighbours 1 N at 1.22 Å
Volume 184.7 Å³ per formula unit, formation energy 0.663 eV/atom

CoBrO
Space group Pbca (No. 61), 24 atoms in the conventional cell
Cell: a = 5.338 Å, b = 11.771 Å, c = 6.401 Å
Co ×8 at 0.2364 0.4974 0.1127; neighbours 3 O at 1.86–1.90 Å, 3 Br at 2.45–2.88 Å
Br ×8 at 0.9557 0.8449 0.0738; neighbours 3 Co at 2.45–2.88 Å
O ×8 at 0.8983 0.5450 0.1458; neighbours 3 Co at 1.86–1.90 Å
Volume 50.3 Å³ per formula unit, formation energy -0.704 eV/atom

---

### RbCoBr3O6
Space group P1 (No. 1), 22 atoms in the conventional cell
Cell: a = 5.898 Å, b = 6.537 Å, c = 11.614 Å, α = 84.65 °, β = 79.93 °, γ = 64.08 °
Rb ×1 at 0.1015 0.2775 0.7401
Rb ×1 at 0.8947 0.6289 0.2454
Co ×1 at 0.9788 0.0413 0.0195
Co ×1 at 0.5317 0.9729 0.4997
Br ×1 at 0.5609 0.9389 0.9512
Br ×1 at 0.0566 0.0158 0.4099
Br ×1 at 0.3487 0.5891 0.8778
Br ×1 at 0.5415 0.4617 0.1392
Br ×1 at 0.5104 0.6117 0.6277
Br ×1 at 0.4647 0.3721 0.3821
O ×1 at 0.7930 0.2571 0.9329
O ×1 at 0.1632 0.8252 0.1064
O ×1 at 0.4849 0.2701 0.5324
O ×1 at 0.5760 0.6707 0.4735
O ×1 at 0.0768 0.8647 0.8767
O ×1 at 0.8534 0.2314 0.1541
O ×1 at 0.5469 0.8550 0.6573
O ×1 at 0.4963 0.1022 0.3453
O ×1 at 0.1682 0.0753 0.5266
O ×1 at 0.8997 0.8486 0.4665
O ×1 at 0.2474 0.1440 0.9687
O ×1 at 0.7049 0.9460 0.0671
Volume 198.2 Å³ per formula unit, formation energy −0.314 eV/atom

### CoSb2Br2O3
Space group P-1 (No. 2), 16 atoms in the conventional cell
Cell: a = 5.294 Å, b = 7.721 Å, c = 8.002 Å, α = 89.62 °, β = 81.78 °, γ = 80.31 °
Co ×2 at 0.4774 0.5176 0.7101
Sb ×2 at 0.8959 0.7018 0.9767
Sb ×2 at 0.9303 0.7111 0.5324
Br ×2 at 0.3463 0.7956 0.2222
Br ×2 at 0.2536 0.8689 0.7060
O ×2 at 0.7860 0.4834 0.0847
O ×2 at 0.2234 0.3590 0.2377
O ×2 at 0.2343 0.5112 0.5280
Volume 159.5 Å³ per formula unit, formation energy −1.225 eV/atom

### Sr2CoBr2O2
Space group I4/mmm (No. 139), 14 atoms in the conventional cell
Cell: a = 4.073 Å, c = 16.255 Å
Sr ×4 at 0.5000 0.5000 0.9007
Co ×2 at 0.0000 0.0000 0.0000
Br ×4 at 0.5000 0.5000 0.6776
O ×4 at 0.0000 0.5000 0.0000
Volume 134.8 Å³ per formula unit, formation energy −2.332 eV/atom
Same arrangement of atoms: CuPb2Cl2O2, Sr2CuCl2O2, Ca2CuCl2O2

### Co2TeBr2O3
Space group Pccn (No. 56), 64 atoms in the conventional cell
Cell: a = 10.511 Å, b = 15.789 Å, c = 7.721 Å
Co ×8 at 0.7707 0.5380 0.3939
Co ×8 at 0.0024 0.3969 0.8452
Te ×8 at 0.5263 0.5982 0.2116
Br ×8 at 0.2120 0.8799 0.5502
Br ×8 at 0.4070 0.2056 0.6542
O ×8 at 0.4135 0.0803 0.0624
O ×8 at 0.4469 0.4909 0.1914
O ×8 at 0.1886 0.0613 0.8559
Volume 160.2 Å³ per formula unit, formation energy −1.043 eV/atom